Crystal structures (computed, from a machine-learned potential, ±5 kJ/mol per atom)

### TiRh3
Space group Pm-3m (No. 221), 4 atoms in the conventional cell
Cell: a = 3.809 Å
Ti ×1 at 0.5000 0.5000 0.5000; neighbours 12 Rh at 2.69 Å, 6 Ti at 3.81 Å
Rh ×3 at 0.0000 0.0000 0.5000; neighbours 4 Ti at 2.69 Å, 8 Rh at 2.69 Å
Volume 55.2 Å³ per formula unit, formation energy −240 kJ/mol

### TiRh
Space group P4/mmm (No. 123), 2 atoms in the conventional cell
Cell: a = 2.946 Å, c = 3.372 Å
Ti ×1 at 0.5000 0.5000 0.5000; neighbours 8 Rh at 2.68 Å, 6 Ti at 2.95–3.37 Å
Rh ×1 at 0.0000 0.0000 0.0000; neighbours 8 Ti at 2.68 Å, 6 Rh at 2.95–3.37 Å
Volume 29.3 Å³ per formula unit, formation energy −143 kJ/mol

* * *

Polymorphs of VRh3 (±7 meV/atom)

a) P6_3/mmc, 53.4 Å³ per formula unit, relative energy 0 meV/atom; a = 5.366 Å, c = 4.282 Å
   V (0.333, 0.667, 0.750): 12 Rh at 2.64–2.68 Å, 6 V at 3.77 Å
   Rh (0.167, 0.334, 0.250): 4 V at 2.64–2.68 Å, 8 Rh at 2.65–2.69 Å
b) Pm-3m, 53.4 Å³ per formula unit, relative energy 11 meV/atom; a = 3.767 Å
   V (0.500, 0.500, 0.500): 12 Rh at 2.66 Å, 6 V at 3.77 Å
   Rh (0.000, 0.000, 0.500): 4 V at 2.66 Å, 8 Rh at 2.66 Å

* * *

Crystal structure (±0.05 eV per atom)

VRh
Space group Cmmm (No. 65), 8 atoms in the conventional cell
Cell: a = 5.772 Å, b = 6.675 Å, c = 2.784 Å
V ×4; neighbours 8 V at 2.39–3.67 Å, 8 Rh at 2.62–2.64 Å
Rh ×4; neighbours 8 V at 2.62–2.64 Å, 5 Rh at 2.78–2.92 Å
Volume 26.8 Å³ per formula unit, formation energy -0.84 eV per formula unit

* * *

Polymorphs of MgRhVO4 (±1.1 kcal/mol)

a) P-1, 71.6 Å³ per formula unit, relative energy 0.0 kcal/mol; a = 2.951 Å, b = 4.899 Å, c = 4.954 Å, α = 92.1 °, β = 90.5 °, γ = 90.5 °
   Mg (0.500, 0.500, 0.000): 6 O at 1.94–2.09 Å
   V (0.000, 0.500, 0.500): 6 O at 1.95–2.13 Å
   Rh (0.500, 0.000, 0.000): 6 O at 2.08 Å
   O (1.000, 0.245, 0.838): 2 Mg at 2.06–2.09 Å, 2 Rh at 2.08 Å, 1 V at 2.13 Å
   O (0.488, 0.712, 0.678): 1 Mg at 1.94 Å, 2 V at 1.95–2.03 Å, 1 Rh at 2.09 Å

b) Amm2, 77.6 Å³ per formula unit, relative energy 9.8 kcal/mol; a = 2.967 Å, b = 6.358 Å, c = 8.225 Å
   Mg (0.000, 0.500, 0.704): 4 O at 1.90–1.99 Å
   V (0.500, 0.500, 0.412): 5 O at 1.83–2.04 Å
   Rh (0.000, 0.500, 0.024): 6 O at 2.01–2.07 Å
   O (0.500, 0.500, 0.849): 2 Mg at 1.90 Å, 2 Rh at 2.07 Å
   O (0.000, 0.183, 0.007): 1 Mg at 1.99 Å, 1 Rh at 2.02 Å, 2 V at 2.04 Å
   O (0.500, 0.500, 0.190): 1 V at 1.83 Å, 2 Rh at 2.01 Å

* * *

Polymorphs of WRh3 (±0.6 kcal/mol)

A) P-6m2, 56.6 Å³ per formula unit, energy above the lowest 19.3 kcal/mol; a = 2.735 Å, c = 8.732 Å
   Rh (0.333, 0.667, 0.500): 12 Rh at 2.72 Å
   Rh (0.667, 0.333, 0.246): 3 W at 2.67 Å, 9 Rh at 2.72 Å
   W (0.333, 0.667, 0.000): 6 Rh at 2.67 Å, 6 W at 2.74 Å

B) P6_3/mmc, 55.5 Å³ per formula unit, energy above the lowest 0.0 kcal/mol; a = 5.441 Å, c = 4.331 Å
   Rh (0.833, 0.667, 0.250): 8 Rh at 2.67–2.72 Å, 4 W at 2.68–2.72 Å
   W (0.333, 0.667, 0.250): 12 Rh at 2.68–2.72 Å, 6 W at 3.82 Å

* * *

Polymorphs of YRh3Si2 (±0.9 kcal/mol)

a) P6/mmm, 93.9 Å³ per formula unit, energy above the lowest 6.7 kcal/mol; a = 5.473 Å, c = 3.619 Å
   Y (0.000, 0.000, 0.000): 6 Si at 3.16 Å, 12 Rh at 3.28 Å, 2 Y at 3.62 Å
   Si (0.667, 0.333, 0.000): 6 Rh at 2.40 Å, 3 Y at 3.16 Å
   Rh (0.000, 0.500, 0.500): 4 Si at 2.40 Å, 4 Rh at 2.74 Å, 4 Y at 3.28 Å
b) Imma, 93.0 Å³ per formula unit, energy above the lowest 0.0 kcal/mol; a = 7.098 Å, b = 9.529 Å, c = 5.498 Å
   Y (0.500, 0.250, 0.789): 12 Rh at 3.06–3.51 Å, 6 Si at 3.13–3.27 Å, 2 Y at 3.57 Å
   Si (0.500, 0.078, 0.304): 6 Rh at 2.38–2.43 Å, 1 Si at 2.62 Å, 3 Y at 3.13–3.27 Å
   Rh (0.215, 0.000, 0.500): 4 Si at 2.38–2.41 Å, 5 Rh at 2.76–3.05 Å, 4 Y at 3.06–3.51 Å
   Rh (0.250, 0.250, 0.250): 4 Si at 2.43 Å, 6 Rh at 2.76–3.55 Å, 4 Y at 3.09–3.45 Å

* * *

GYRh2, G = Sm, Tb, Dy and Lu, space group Fm-3m (No. 225) (±5 kJ/mol per atom)

compound  a (Å)  volume per formula unit (Å³)  formation energy from the elements (kJ/mol)
SmYRh2    6.845  80.2                          -299
TbYRh2    6.803  78.7                          -319
DyYRh2    6.785  78.1                          -328
LuYRh2    6.716  75.7                          -351

* * *

Crystal structure (±0.05 eV/atom)

### Y2RhSi3
Space group P6_3/mmc (No. 194), 24 atoms in the conventional cell
Cell: a = 8.116 Å, c = 7.852 Å
Y ×2 at 0.0000 0.0000 0.7500; neighbours 12 Si at 3.05 Å, 8 Y at 3.93–4.06 Å
Y ×6 at 0.4915 0.9830 0.7500; neighbours 4 Rh at 3.01–3.13 Å, 8 Si at 3.02–3.09 Å, 8 Y at 3.85–4.27 Å
Si ×12 at 0.8329 0.6658 0.9985; neighbours 1 Rh at 2.35 Å, 2 Si at 2.35 Å, 6 Y at 3.02–3.09 Å
Rh ×4 at 0.6667 0.3333 0.9700; neighbours 3 Si at 2.35 Å, 6 Y at 3.01–3.13 Å, 1 Rh at 3.46 Å
Volume 112.0 Å³ per formula unit, formation energy -0.973 eV/atom